# Mixtures of solids and their lowest-energy products at 0 K (calculated)

2 AsCl3 + 6 Hg = Hg2Cl2 + 2 Hg2AsCl2   -1.49 ± 0.3 eV
Sc2S3 + 3 Eu = 2 Sc + 3 EuS   -3.79 ± 0.3 eV
TaF5 + NdF3: no products of lower energy found